Crystal structures (computed, from a machine-learned potential, ±5 kJ/mol per atom)

### KCa3Mg3AlSi8O24
Space group P2 (No. 3), 40 atoms in the conventional cell
Cell: a = 5.247 Å, b = 8.870 Å, c = 9.613 Å, β = 105.57 °
K ×1 at 0.5000 0.8078 0.0000
Ca ×1 at 0.0000 0.2995 0.5000
Ca ×1 at 0.0000 0.1964 0.0000
Ca ×1 at 0.5000 0.6978 0.5000
Mg ×1 at 0.5000 0.4078 0.0000
Mg ×1 at 0.0000 0.9076 0.5000
Mg ×1 at 0.5000 0.0889 0.5000
Al ×1 at 0.0000 0.5960 0.0000
Si ×2 at 0.3158 0.0922 0.7865
Si ×2 at 0.8153 0.5932 0.2834
Si ×2 at 0.1820 0.9038 0.2121
Si ×2 at 0.6920 0.4105 0.7142
O ×2 at 0.6160 0.0186 0.8464
O ×2 at 0.1138 0.5203 0.3567
O ×2 at 0.8946 0.9891 0.1503
O ×2 at 0.3912 0.4827 0.6543
O ×2 at 0.2254 0.0873 0.6137
O ×2 at 0.7509 0.5735 0.1114
O ×2 at 0.2741 0.9071 0.3849
O ×2 at 0.7879 0.4266 0.8876
O ×2 at 0.3042 0.2505 0.8619
O ×2 at 0.7883 0.7508 0.3551
O ×2 at 0.1712 0.7416 0.1382
O ×2 at 0.7078 0.2514 0.6426
Volume 431.0 Å³ per formula unit, formation energy -12674 kJ/mol

---

### CaLaAl4
Space group F-43m (No. 216), 24 atoms in the conventional cell
Cell: a = 8.060 Å
Ca ×4 at 0.0000 0.0000 0.0000
La ×4 at 0.2500 0.7500 0.2500
Al ×16 at 0.6247 0.1247 0.8753
Volume 130.9 Å³ per formula unit, formation energy -240 kJ/mol

---

### CaLaAl3O7
Space group P2_1 (No. 4), 24 atoms in the conventional cell
Cell: a = 5.143 Å, b = 7.780 Å, c = 7.773 Å, β = 90.22 °
Ca ×2 at 0.4789 0.6631 0.5799
La ×2 at 0.4975 0.3401 0.9045
Al ×2 at 0.0359 0.8582 0.4005
Al ×2 at 0.0424 0.1450 0.1148
Al ×2 at 0.9988 0.5003 0.2422
O ×2 at 0.8173 0.5131 0.7309
O ×2 at 0.7000 0.8563 0.3875
O ×2 at 0.7069 0.1368 0.1058
O ×2 at 0.8062 0.8439 0.8545
O ×2 at 0.8107 0.1690 0.6753
O ×2 at 0.1817 0.8969 0.5995
O ×2 at 0.2046 0.0772 0.9243
Volume 155.5 Å³ per formula unit, formation energy -4133 kJ/mol

---

### LiCaAl3
Space group C2/m (No. 12), 20 atoms in the conventional cell
Cell: a = 12.202 Å, b = 6.036 Å, c = 6.177 Å, β = 114.12 °
Li ×4 at 0.0435 0.0000 0.8042
Ca ×4 at 0.1591 0.5000 0.0515
Al ×4 at 0.1903 0.0000 0.2552
Al ×8 at 0.3886 0.2283 0.4948
Volume 103.8 Å³ per formula unit, formation energy -75 kJ/mol

---

### LiCa2Al
Space group Fm-3m (No. 225), 16 atoms in the conventional cell
Cell: a = 7.595 Å
Li ×4 at 0.0000 0.0000 0.0000
Ca ×8 at 0.2500 0.7500 0.2500
Al ×4 at 0.0000 0.5000 0.0000
Volume 109.5 Å³ per formula unit, formation energy -57 kJ/mol

---

### CaMg6Al
Space group Amm2 (No. 38), 16 atoms in the conventional cell
Cell: a = 5.082 Å, b = 6.551 Å, c = 11.417 Å
Ca ×2 at 0.0000 0.5000 0.1736
Mg ×4 at 0.5000 0.2403 0.0774
Mg ×2 at 0.5000 0.0000 0.3293
Mg ×4 at 0.0000 0.7444 0.4195
Mg ×2 at 0.0000 0.0000 0.1644
Al ×2 at 0.5000 0.5000 0.3381
Volume 190.1 Å³ per formula unit, formation energy 12 kJ/mol

---

### NaCaMgAlSi4O12
Space group P1 (No. 1), 40 atoms in the conventional cell
Cell: a = 7.451 Å, b = 7.834 Å, c = 9.201 Å, α = 87.45 °, β = 70.03 °, γ = 86.77 °
Na ×1 at 0.4632 0.6506 0.8368
Na ×1 at 0.9137 0.3253 0.8164
Ca ×1 at 0.9776 0.8852 0.8460
Ca ×1 at 0.4581 0.1471 0.8152
Mg ×1 at 0.5029 0.9175 0.1879
Mg ×1 at 0.0806 0.1128 0.1796
Al ×1 at 0.4724 0.8827 0.5843
Al ×1 at 0.9241 0.0983 0.5676
Si ×1 at 0.0800 0.7511 0.1796
Si ×1 at 0.7280 0.5860 0.4071
Si ×1 at 0.4865 0.2725 0.1645
Si ×1 at 0.2510 0.3840 0.4659
Si ×1 at 0.7062 0.5893 0.0690
Si ×1 at 0.1213 0.4585 0.9784
Si ×1 at 0.6635 0.2159 0.4198
Si ×1 at 0.2010 0.7851 0.4445
O ×1 at 0.5849 0.0741 0.5624
O ×1 at 0.0332 0.8889 0.5688
O ×1 at 0.2942 0.3623 0.2800
O ×1 at 0.1966 0.5994 0.0687
O ×1 at 0.3087 0.8975 0.7683
O ×1 at 0.6554 0.5982 0.2546
O ×1 at 0.6229 0.1690 0.2513
O ×1 at 0.6103 0.4152 0.0378
O ×1 at 0.7860 0.1001 0.7653
O ×1 at 0.0173 0.2957 0.0667
O ×1 at 0.2264 0.8271 0.2584
O ×1 at 0.6293 0.7658 0.0137
O ×1 at 0.0831 0.2642 0.5639
O ×1 at 0.4015 0.8742 0.4210
O ×1 at 0.4083 0.1228 0.0884
O ×1 at 0.6063 0.6876 0.5586
O ×1 at 0.8913 0.1095 0.3825
O ×1 at 0.9323 0.5761 0.9524
O ×1 at 0.1944 0.5873 0.4977
O ×1 at 0.0113 0.9058 0.0916
O ×1 at 0.2941 0.4130 0.8275
O ×1 at 0.7724 0.3900 0.4409
O ×1 at 0.9294 0.6771 0.3352
O ×1 at 0.4500 0.3372 0.4875
Volume 251.9 Å³ per formula unit, formation energy -5902 kJ/mol

---

### NaCaMgAlSi4O12
Space group C2 (No. 5), 40 atoms in the conventional cell
Cell: a = 9.532 Å, b = 8.697 Å, c = 5.234 Å, β = 107.06 °
Na ×2 at 0.0000 0.2989 0.0000
Ca ×2 at 0.0000 0.6970 0.5000
Mg ×2 at 0.0000 0.9109 0.0000
Al ×2 at 0.0000 0.0966 0.5000
Si ×4 at 0.7862 0.5919 0.9720
Si ×4 at 0.2097 0.4054 0.5165
O ×4 at 0.8586 0.7544 0.0617
O ×4 at 0.1368 0.2402 0.4447
O ×4 at 0.6100 0.5828 0.8623
O ×4 at 0.3861 0.4206 0.5962
O ×4 at 0.8579 0.5158 0.7494
O ×4 at 0.1530 0.4871 0.7513
Volume 207.4 Å³ per formula unit, formation energy -6278 kJ/mol